## Relaxed crystal structure (calculated, machine-learned potential, ±0.03 eV/atom)

### Na10Mg4Y4Si3S9O48
Space group P1 (No. 1), 234 atoms in the conventional cell
Cell: a = 8.941 Å, b = 15.291 Å, c = 22.019 Å, α = 88.69 °, β = 89.33 °, γ = 89.79 °
Na: neighbours 5 to 8 O at 2.17–3.04 Å
Y: neighbours 6 to 8 O at 2.06–3.09 Å
Mg: neighbours 5 to 6 O at 1.92–2.58 Å
Si: neighbours 4 O at 1.60–1.66 Å
S: neighbours 4 O at 1.44–1.50 Å
O: neighbours 0 to 1 S at 1.44–1.50 Å, 0 to 1 Mg at 1.92–2.58 Å, 0 to 3 Na at 2.17–3.04 Å, 0 to 2 Y at 2.06–3.09 Å, 0 to 1 Si at 1.60–1.66 Å
Volume 1003.1 Å³ per formula unit, formation energy -2.460 eV/atom